## Polymorphs of Mg14TiVO16 (computed, ±5 kcal/mol)

A) Pmmm, 299.4 Å³ per formula unit, energy above the lowest 0.3 kcal/mol; a = 4.212 Å, b = 8.429 Å, c = 8.434 Å
   Mg: 6 O at 2.03–2.13 Å
   Ti: 6 O at 2.11–2.18 Å
   V: 6 O at 2.10–2.15 Å
   O: 4 to 6 Mg at 2.03–2.13 Å, 0 to 2 V at 2.10–2.15 Å, 0 to 2 Ti at 2.11–2.18 Å
B) P4/mmm, 299.4 Å³ per formula unit, energy above the lowest 0.0 kcal/mol; a = 8.433 Å, c = 4.210 Å
   Mg: 6 O at 2.05–2.14 Å
   Ti: 6 O at 2.10–2.17 Å
   V: 6 O at 2.10–2.14 Å
   O: 4 to 6 Mg at 2.05–2.14 Å, 0 to 2 V at 2.10–2.14 Å, 0 to 2 Ti at 2.10–2.17 Å

## LTl, L = Pr, Nd, Eu, Gd, Dy, Ho and Tm, space group Pm-3m (No. 221) (±0.05 eV per atom)

{"compound": "PrTl", "a (Å)": "3.852", "volume per formula unit (Å³)": "57.2", "L–Tl distance (Å)": "3.34", "formation energy (eV per formula unit)": "-1.16"}
{"compound": "NdTl", "a (Å)": "3.834", "volume per formula unit (Å³)": "56.4", "L–Tl distance (Å)": "3.32", "formation energy (eV per formula unit)": "-1.16"}
{"compound": "EuTl", "a (Å)": "3.950", "volume per formula unit (Å³)": "61.6", "L–Tl distance (Å)": "3.42", "formation energy (eV per formula unit)": "-1.15"}
{"compound": "GdTl", "a (Å)": "3.779", "volume per formula unit (Å³)": "54.0", "L–Tl distance (Å)": "3.27", "formation energy (eV per formula unit)": "-1.05"}
{"compound": "DyTl", "a (Å)": "3.745", "volume per formula unit (Å³)": "52.5", "L–Tl distance (Å)": "3.24", "formation energy (eV per formula unit)": "-1.05"}
{"compound": "HoTl", "a (Å)": "3.734", "volume per formula unit (Å³)": "52.0", "L–Tl distance (Å)": "3.23", "formation energy (eV per formula unit)": "-1.02"}
{"compound": "TmTl", "a (Å)": "3.721", "volume per formula unit (Å³)": "51.5", "L–Tl distance (Å)": "3.22", "formation energy (eV per formula unit)": "-0.94"}

## TlA, A = Cl, Br and I, space group Fm-3m (No. 225) (±3 kJ/mol per atom)

| compound | a (Å) | volume per formula unit (Å³) | A–Tl distance (Å) | formation energy from the elements (kJ/mol) |
| --- | --- | --- | --- | --- |
| TlCl | 6.353 | 64.1 | 3.18 | -199 |
| TlBr | 6.586 | 71.4 | 3.29 | -161 |
| TlI | 6.917 | 82.7 | 3.46 | -120 |